# Lowest-energy products of mixtures of solids, 0 K (calculated)

ScN + AcN: no products of lower energy found
CeO2 + Na ⟶ NaCeO2   −10 ± 1.8 kcal/mol
GdN + Ca3N2: no products of lower energy found
US3 + MoS2: no products of lower energy found

# Reaction energies between solids at 0 K

2 ScN + Lu2Te3 ⟶ Sc2Te3 + 2 LuN
Formation energies (kcal/mol): ScN -98.5; Lu2Te3 -181.9; Sc2Te3 -165.0; LuN -92.4.
ΔE = 1×(-165.0) + 2×(-92.4) − 2×(-98.5) − 1×(-181.9) ≈ 29 ± 7 kcal/mol

3 BaO + Sc2Te3 ⟶ 3 BaTe + Sc2O3
Formation energies (kcal/mol): BaO -132; Sc2Te3 -165; BaTe -97; Sc2O3 -459.
ΔE = 3×(-97) + 1×(-459) − 3×(-132) − 1×(-165) = -189 ± 8 kcal/mol

Cs2O + MgF2 ⟶ 2 CsF + MgO
Formation energies (kcal/mol): Cs2O -81.1; MgF2 -269.4; CsF -132.7; MgO -144.3.
ΔE = 2×(-132.7) + 1×(-144.3) − 1×(-81.1) − 1×(-269.4) ≈ -59 ± 2 kcal/mol

3 Li2S + Al2Se3 ⟶ 3 Li2Se + Al2S3
Formation energies (kcal/mol): Li2S -106.9; Al2Se3 -121.5; Li2Se -100.5; Al2S3 -152.5.
ΔE = 3×(-100.5) + 1×(-152.5) − 3×(-106.9) − 1×(-121.5) ≈ -12 ± 10 kcal/mol

3 CaSe + 2 LuF3 ⟶ 3 CaF2 + Lu2Se3
Formation energies (kcal/mol): CaSe -106.73; LuF3 -402.30; CaF2 -294.61; Lu2Se3 -244.39.
ΔE = 3×(-294.61) + 1×(-244.39) − 3×(-106.73) − 2×(-402.30) ≈ -3 ± 10 kcal/mol

3 Cs2O + 2 AlI3 ⟶ 6 CsI + Al2O3
Formation energies (kcal/mol): Cs2O -81; AlI3 -72; CsI -83; Al2O3 -403.
ΔE = 6×(-83) + 1×(-403) − 3×(-81) − 2×(-72) = -514 ± 7 kcal/mol

6 AgF + Lu2O3 ⟶ 3 Ag2O + 2 LuF3
Formation energies (kcal/mol): AgF -48.78; Lu2O3 -458.26; Ag2O -8.31; LuF3 -402.30.
ΔE = 3×(-8.31) + 2×(-402.30) − 6×(-48.78) − 1×(-458.26) ≈ -79 ± 7 kcal/mol

3 AgBr + GaI3 ⟶ 3 AgI + GaBr3
Formation energies (kcal/mol): AgBr -22.4; GaI3 -53.7; AgI -14.9; GaBr3 -89.2.
ΔE = 3×(-14.9) + 1×(-89.2) − 3×(-22.4) − 1×(-53.7) ≈ -13 ± 1.7 kcal/mol

# Bond lengths by coordination number

| bond | neighbours | average length, median (Å) | average length, middle 80% (Å) | crystals | example |
| --- | --- | --- | --- | --- | --- |
| Sc–N | 3 | 2.06 | 2.05–2.17 | 5 | ScMn3N3 |
| Sc–N | 4 | 2.11 | 2.09–2.14 | 12 | Ca3Sc2N4 |
| Sc–N | 5 | 2.23 | 2.18–2.25 | 4 | Co3Sc2N4 |
| Sc–N | 6 | 2.21 | 2.13–2.30 | 17 | ScTi9N9 |

# Reaction energies between solids at 0 K

2 ScN + Nd2Te3 -> Sc2Te3 + 2 NdN   355 ± 30 kJ/mol
3 BaBr2 + 2 AlF3 -> 3 BaF2 + 2 AlBr3   636 ± 12 kJ/mol
Sc2Se3 + La2O3 -> Sc2O3 + La2Se3   -291 ± 30 kJ/mol
2 LiBr + SrCl2 -> 2 LiCl + SrBr2   -3 ± 5 kJ/mol

# Na2ScAP3O12, A = Ti, Zr and Hf, space group Cc (No. 9) (±3 kJ/mol per atom)

compound	a (Å)	b (Å)	c (Å)	β (°)	volume per formula unit (Å³)	A–O distance (Å)	formation energy from the elements (kJ/mol)
Na2ScTiP3O12	15.124	8.680	8.788	124.3	238.2	1.85	-5335
Na2ScZrP3O12	15.403	8.818	8.977	124.3	251.7	2.00	-5540
Na2ScHfP3O12	15.373	8.804	8.965	124.3	250.5	2.00	-5571

# Crystal structure (±0.03 eV per atom)

### Na3Mg3ScS6O24
Space group P1 (No. 1), 111 atoms in the conventional cell
Cell: a = 8.628 Å, b = 8.636 Å, c = 21.831 Å, α = 89.76 °, β = 89.77 °, γ = 60.09 °
Na: neighbours 6 to 8 O at 2.27–2.91 Å
Mg: neighbours 6 O at 1.95–2.20 Å
Sc: neighbours 6 O at 2.03–2.11 Å
S: neighbours 4 O at 1.44–1.49 Å
O: neighbours 1 S at 1.44–1.49 Å, 0 to 1 Mg at 1.95–2.20 Å, 0 to 3 Na at 2.27–2.91 Å, 0 to 1 Sc at 2.03–2.11 Å
Volume 470.0 Å³ per formula unit, formation energy −82.88 eV per formula unit